Relaxed crystal structures (computed, ±1.2 kcal/mol per atom)

CuSe
Space group P-1 (No. 2), 12 atoms in the conventional cell
Cell: a = 3.892 Å, b = 4.008 Å, c = 17.012 Å, α = 92.14 °, β = 90.19 °, γ = 119.01 °
Cu ×2 at 0.3174 0.6374 0.8912; neighbours 4 Se at 2.38–2.42 Å
Cu ×2 at 0.6143 0.2325 0.3859; neighbours 4 Se at 2.39–2.51 Å
Cu ×2 at 0.0688 0.1455 0.2798; neighbours 4 Se at 2.34–2.73 Å
Se ×2 at 0.9547 0.9116 0.4304; neighbours 4 Cu at 2.39–2.73 Å, 1 Se at 2.42 Å
Se ×2 at 0.0065 0.0114 0.0695; neighbours 1 Se at 2.36 Å, 3 Cu at 2.38–2.40 Å
Se ×2 at 0.7360 0.4810 0.2499; neighbours 5 Cu at 2.34–2.51 Å
Volume 38.6 Å³ per formula unit, formation energy -10 kcal/mol

---

Eu2Mo3O12
Space group C2/c (No. 15), 68 atoms in the conventional cell
Cell: a = 7.583 Å, b = 11.415 Å, c = 11.406 Å, β = 109.34 °
Eu ×8 at 0.1744 0.6274 0.0919; neighbours 8 O at 2.35–2.44 Å
Mo ×4 at 0.0000 0.6199 0.7500; neighbours 4 O at 1.74–1.80 Å
Mo ×8 at 0.6584 0.6417 0.0550; neighbours 5 O at 1.73–2.23 Å
O ×8 at 0.9867 0.5406 0.6107; neighbours 1 Mo at 1.80 Å, 2 Eu at 2.44 Å
O ×8 at 0.6416 0.5357 0.9436; neighbours 1 Mo at 1.73 Å, 1 Eu at 2.44 Å
O ×8 at 0.2860 0.5673 0.3020; neighbours 1 Mo at 1.76 Å, 1 Eu at 2.36 Å
O ×8 at 0.1133 0.2866 0.9165; neighbours 2 Mo at 1.84–2.23 Å, 1 Eu at 2.37 Å
O ×8 at 0.8024 0.2924 0.2209; neighbours 1 Mo at 1.74 Å, 1 Eu at 2.39 Å
O ×8 at 0.9285 0.7961 0.5413; neighbours 1 Mo at 1.84 Å, 2 Eu at 2.35–2.42 Å
Volume 232.9 Å³ per formula unit, formation energy -989 kcal/mol

---

AlPO4
Space group C2/c (No. 15), 144 atoms in the conventional cell
Cell: a = 13.773 Å, b = 12.728 Å, c = 18.579 Å, β = 90.05 °
Al ×8 at 0.3887 0.5387 0.6657; neighbours 4 O at 1.72 Å
Al ×8 at 0.8838 0.7723 0.4391; neighbours 4 O at 1.72 Å
Al ×8 at 0.7289 0.4044 0.5511; neighbours 4 O at 1.73 Å
P ×8 at 0.2710 0.4028 0.5548; neighbours 4 O at 1.51 Å
P ×8 at 0.1120 0.7690 0.4385; neighbours 4 O at 1.52 Å
P ×8 at 0.6162 0.5343 0.6656; neighbours 4 O at 1.52 Å
O ×8 at 0.6786 0.4508 0.6302; neighbours 1 P at 1.52 Å, 1 Al at 1.73 Å
O ×8 at 0.1451 0.8262 0.5063; neighbours 1 P at 1.52 Å, 1 Al at 1.74 Å
O ×8 at 0.0054 0.7418 0.4462; neighbours 1 P at 1.52 Å, 1 Al at 1.72 Å
O ×8 at 0.8444 0.8308 0.5183; neighbours 1 P at 1.52 Å, 1 Al at 1.74 Å
O ×8 at 0.3168 0.4479 0.6222; neighbours 1 P at 1.51 Å, 1 Al at 1.72 Å
O ×8 at 0.5099 0.5037 0.6567; neighbours 1 P at 1.52 Å, 1 Al at 1.74 Å
O ×8 at 0.1346 0.1410 0.6314; neighbours 1 P at 1.52 Å, 1 Al at 1.73 Å
O ×8 at 0.8313 0.3321 0.5711; neighbours 1 P at 1.52 Å, 1 Al at 1.73 Å
O ×8 at 0.3570 0.5412 0.7554; neighbours 1 P at 1.52 Å, 1 Al at 1.72 Å
O ×8 at 0.8187 0.6586 0.4237; neighbours 1 P at 1.52 Å, 1 Al at 1.73 Å
O ×8 at 0.1280 0.8382 0.3726; neighbours 1 P at 1.52 Å, 1 Al at 1.74 Å
O ×8 at 0.7592 0.5095 0.4962; neighbours 1 P at 1.52 Å, 1 Al at 1.73 Å
Volume 135.7 Å³ per formula unit, formation energy -412 kcal/mol

---

TbAl3
Space group P6_3/mmc (No. 194), 8 atoms in the conventional cell
Cell: a = 6.226 Å, c = 4.602 Å
Tb ×2 at 0.3333 0.6667 0.7500; neighbours 12 Al at 3.05–3.12 Å, 8 Tb at 4.27–4.60 Å
Al ×6 at 0.7044 0.8522 0.2500; neighbours 6 Al at 2.76–2.80 Å, 4 Tb at 3.05–3.12 Å
Volume 77.2 Å³ per formula unit, formation energy -44 kcal/mol
Same arrangement of atoms: TmAl3, YGa3, BaTl3, NdAu3

---

BaC6
Space group P6_3/mmc (No. 194), 14 atoms in the conventional cell
Cell: a = 4.311 Å, c = 10.522 Å
Ba ×2 at 0.3333 0.6667 0.2500; neighbours 12 C at 3.00 Å, 6 Ba at 4.31 Å
C ×12 at 0.3335 0.0000 0.0000; neighbours 3 C at 1.44 Å, 2 Ba at 3.00 Å
Volume 84.7 Å³ per formula unit, formation energy -24 kcal/mol
Same arrangement of atoms: SrC6

---

Ho3Pd8Sb4
Space group Fm-3m (No. 225), 120 atoms in the conventional cell
Cell: a = 13.032 Å
Ho ×24 at 0.7736 0.0000 0.0000; neighbours 6 Sb at 2.95–3.57 Å, 8 Pd at 2.98–3.18 Å, 4 Ho at 4.17 Å
Sb ×4 at 0.0000 0.0000 0.5000; neighbours 8 Pd at 2.68 Å, 6 Ho at 3.57 Å
Sb ×24 at 0.0000 0.2500 0.7500; neighbours 8 Pd at 2.66–2.87 Å, 4 Ho at 3.27 Å
Sb ×4 at 0.0000 0.0000 0.0000; neighbours 6 Ho at 2.95 Å
Pd ×32 at 0.6189 0.6189 0.6189; neighbours 4 Sb at 2.68–2.87 Å, 6 Pd at 2.92–3.10 Å, 3 Ho at 2.98 Å
Pd ×32 at 0.8326 0.8326 0.8326; neighbours 3 Sb at 2.66 Å, 6 Pd at 2.92–3.04 Å, 3 Ho at 3.18 Å
Volume 276.7 Å³ per formula unit, formation energy -333 kcal/mol
Same arrangement of atoms: Dy3Pd8Sb4, Tm3Pd8Sb4, Er3Pd8Sb4, Y3Pd8Sb4

---

Li2FeCSO7
Space group P-1 (No. 2), 24 atoms in the conventional cell
Cell: a = 4.990 Å, b = 6.315 Å, c = 8.560 Å, α = 99.95 °, β = 96.02 °, γ = 95.44 °
Li ×2 at 0.2236 0.5351 0.8360; neighbours 4 O at 1.95–2.07 Å
Li ×2 at 0.4052 0.0243 0.7831; neighbours 4 O at 1.92–2.05 Å
Fe ×2 at 0.8151 0.7584 0.6584; neighbours 6 O at 2.09–2.17 Å
C ×2 at 0.7484 0.7458 0.9455; neighbours 3 O at 1.26–1.32 Å
S ×2 at 0.7316 0.2442 0.5768; neighbours 4 O at 1.47–1.48 Å
O ×2 at 0.3012 0.2735 0.9155; neighbours 1 C at 1.26 Å, 2 Li at 1.92–1.95 Å
O ×2 at 0.9863 0.7587 0.9026; neighbours 1 C at 1.28 Å, 1 Li at 1.98 Å, 1 Fe at 2.17 Å
O ×2 at 0.5486 0.7500 0.8329; neighbours 1 C at 1.32 Å, 2 Li at 2.02 Å, 1 Fe at 2.11 Å
O ×2 at 0.1819 0.8520 0.5781; neighbours 1 S at 1.48 Å, 1 Li at 2.05 Å, 1 Fe at 2.09 Å
O ×2 at 0.4534 0.2996 0.5526; neighbours 1 S at 1.47 Å, 1 Fe at 2.09 Å
O ×2 at 0.7423 0.0894 0.6864; neighbours 1 S at 1.47 Å, 1 Li at 1.99 Å, 1 Fe at 2.13 Å
O ×2 at 0.9177 0.4397 0.6471; neighbours 1 S at 1.47 Å, 1 Li at 2.07 Å, 1 Fe at 2.11 Å
Volume 131.2 Å³ per formula unit, formation energy -512 kcal/mol

---

MgV2O2F6
Space group P1 (No. 1), 11 atoms in the conventional cell
Cell: a = 4.865 Å, b = 5.290 Å, c = 5.380 Å, α = 88.87 °, β = 74.47 °, γ = 87.29 °
Mg ×1 at 0.8698 0.6326 0.8379; neighbours 6 F at 1.90–2.13 Å
V ×1 at 0.9043 0.0868 0.1447; neighbours 2 O at 1.63–1.99 Å, 4 F at 1.84–2.09 Å
V ×1 at 0.3801 0.3547 0.4743; neighbours 2 O at 1.64–2.07 Å, 4 F at 1.88–1.99 Å
O ×1 at 0.6644 0.0435 0.4160; neighbours 2 V at 1.63–2.07 Å
O ×1 at 0.1861 0.2261 0.3091; neighbours 2 V at 1.64–1.99 Å
F ×1 at 0.1202 0.2881 0.8196; neighbours 2 V at 1.98–2.08 Å, 1 Mg at 2.13 Å
F ×1 at 0.6990 0.9684 0.9196; neighbours 1 V at 1.90 Å, 1 Mg at 1.93 Å
F ×1 at 0.6314 0.4808 0.6612; neighbours 1 Mg at 1.90 Å, 1 V at 1.93 Å
F ×1 at 0.6901 0.4400 0.1629; neighbours 2 V at 1.99–2.09 Å, 1 Mg at 2.01 Å
F ×1 at 0.1088 0.7858 0.0483; neighbours 1 V at 1.84 Å, 1 Mg at 2.03 Å
F ×1 at 0.1835 0.6723 0.5307; neighbours 1 V at 1.88 Å, 1 Mg at 1.94 Å
Volume 133.3 Å³ per formula unit, formation energy -774 kcal/mol

Relaxed crystal structures (±0.05 eV/atom)

### YCuP2
Space group P2_1/m (No. 11), 8 atoms in the conventional cell
Cell: a = 3.745 Å, b = 3.689 Å, c = 9.709 Å, β = 91.57 °
Y ×2 at 0.7300 0.2500 0.7349; neighbours 8 P at 2.82–2.98 Å, 4 Cu at 3.16–3.19 Å, 4 Y at 3.69–3.75 Å
Cu ×2 at 0.7500 0.7500 0.9995; neighbours 4 P at 2.40–2.42 Å, 4 Cu at 2.63 Å, 4 Y at 3.16–3.19 Å
P ×2 at 0.7617 0.2500 0.1579; neighbours 4 Cu at 2.40–2.42 Å, 4 Y at 2.82 Å
P ×2 at 0.8066 0.7500 0.4962; neighbours 2 P at 2.35 Å, 4 Y at 2.87–2.98 Å
Volume 67.0 Å³ per formula unit, formation energy -1.013 eV/atom

---

### PrMo2SbO9
Space group C2/c (No. 15), 104 atoms in the conventional cell
Cell: a = 13.047 Å, b = 14.384 Å, c = 10.869 Å, β = 123.62 °
Pr ×4 at 0.5000 0.1733 0.2500; neighbours 8 O at 2.40–2.49 Å
Pr ×4 at 0.5000 0.6241 0.2500; neighbours 8 O at 2.42–2.46 Å
Sb ×8 at 0.3659 0.0154 0.4633; neighbours 4 O at 1.98–2.30 Å
Mo ×8 at 0.8454 0.8940 0.9711; neighbours 4 O at 1.73–1.82 Å
Mo ×8 at 0.7520 0.8136 0.3020; neighbours 4 O at 1.74–1.82 Å
O ×8 at 0.9230 0.9821 0.0988; neighbours 1 Mo at 1.73 Å, 1 Pr at 2.46 Å
O ×8 at 0.4145 0.2878 0.0573; neighbours 1 Mo at 1.76 Å, 1 Pr at 2.40 Å
O ×8 at 0.8575 0.9132 0.8192; neighbours 1 Mo at 1.77 Å, 1 Pr at 2.42 Å
O ×8 at 0.3099 0.0914 0.0726; neighbours 1 Mo at 1.82 Å, 1 Sb at 2.30 Å, 1 Pr at 2.44 Å
O ×8 at 0.3589 0.3387 0.4878; neighbours 1 Mo at 1.74 Å, 1 Pr at 2.45 Å
O ×8 at 0.6220 0.7633 0.2804; neighbours 1 Mo at 1.74 Å, 1 Pr at 2.46 Å
O ×8 at 0.3179 0.2340 0.2430; neighbours 1 Mo at 1.75 Å, 1 Pr at 2.49 Å
O ×8 at 0.7065 0.9213 0.1967; neighbours 1 Mo at 1.82 Å, 1 Sb at 1.98 Å
O ×8 at 0.4820 0.0562 0.4002; neighbours 2 Sb at 1.99–2.06 Å, 1 Pr at 2.45 Å
Volume 212.3 Å³ per formula unit, formation energy -2.306 eV/atom

---

### Fe3C10SeO10
Space group P2_1/c (No. 14), 96 atoms in the conventional cell
Cell: a = 8.696 Å, b = 10.076 Å, c = 17.474 Å, β = 112.06 °
Fe ×4 at 0.4047 0.1774 0.1672; neighbours 4 C at 1.79–2.01 Å, 1 Se at 2.32 Å, 2 Fe at 2.60–2.62 Å
Fe ×4 at 0.7118 0.7475 0.9866; neighbours 4 C at 1.79–2.06 Å, 1 Se at 2.34 Å, 2 Fe at 2.58–2.60 Å
Fe ×4 at 0.1016 0.2685 0.0985; neighbours 4 C at 1.79–2.07 Å, 1 Se at 2.32 Å, 2 Fe at 2.58–2.62 Å
C ×4 at 0.1542 0.2969 0.4102; neighbours 1 O at 1.14 Å, 1 Fe at 1.81 Å
C ×4 at 0.4135 0.7708 0.2723; neighbours 1 O at 1.14 Å, 1 Fe at 1.80 Å
C ×4 at 0.6557 0.6445 0.2471; neighbours 1 O at 1.14 Å, 1 Fe at 1.79 Å
C ×4 at 0.9324 0.9247 0.3605; neighbours 1 O at 1.14 Å, 1 Fe at 1.80 Å
C ×4 at 0.0189 0.8166 0.8518; neighbours 1 O at 1.14 Å, 1 Fe at 1.81 Å
C ×4 at 0.0628 0.7904 0.5000; neighbours 1 O at 1.14 Å, 1 Fe at 1.79 Å
C ×4 at 0.5309 0.4673 0.6717; neighbours 1 O at 1.14 Å, 1 Fe at 1.81 Å
C ×4 at 0.6916 0.5830 0.0213; neighbours 1 O at 1.14 Å, 1 Fe at 1.80 Å
C ×4 at 0.3282 0.3589 0.1200; neighbours 1 O at 1.19 Å, 3 Fe at 2.01–2.07 Å
C ×4 at 0.5205 0.6900 0.4881; neighbours 1 O at 1.14 Å, 1 Fe at 1.79 Å
Se ×4 at 0.1921 0.0687 0.0639; neighbours 3 Fe at 2.32–2.34 Å
O ×4 at 0.6088 0.5599 0.6754; neighbours 1 C at 1.14 Å
O ×4 at 0.3994 0.8492 0.9911; neighbours 1 C at 1.14 Å
O ×4 at 0.3076 0.1247 0.3081; neighbours 1 C at 1.14 Å
O ×4 at 0.2978 0.8292 0.2344; neighbours 1 C at 1.14 Å
O ×4 at 0.6224 0.5320 0.8588; neighbours 1 C at 1.19 Å
O ×4 at 0.0738 0.1705 0.8450; neighbours 1 C at 1.14 Å
O ×4 at 0.8965 0.1330 0.1758; neighbours 1 C at 1.14 Å
O ×4 at 0.8290 0.1990 0.4380; neighbours 1 C at 1.14 Å
O ×4 at 0.9573 0.4770 0.8350; neighbours 1 C at 1.14 Å
O ×4 at 0.6829 0.0223 0.5435; neighbours 1 C at 1.14 Å
Volume 354.8 Å³ per formula unit, formation energy -0.732 eV/atom

---

### KCN3O2
Space group P2_1/c (No. 14), 28 atoms in the conventional cell
Cell: a = 6.789 Å, b = 7.297 Å, c = 8.453 Å, β = 108.40 °
K ×4 at 0.8519 0.1054 0.6437; neighbours 5 O at 2.85–2.98 Å, 4 N at 2.86–3.02 Å
C ×4 at 0.4396 0.5580 0.2936; neighbours 2 N at 1.17–1.33 Å
N ×4 at 0.7385 0.0423 0.2721; neighbours 1 C at 1.17 Å, 3 K at 2.86–3.02 Å
N ×4 at 0.7044 0.7016 0.4665; neighbours 2 O at 1.24 Å, 1 N at 1.33 Å
N ×4 at 0.6448 0.9374 0.8595; neighbours 1 C at 1.33 Å, 1 N at 1.33 Å, 1 K at 2.90 Å
O ×4 at 0.5758 0.6970 0.0002; neighbours 1 N at 1.24 Å, 2 K at 2.85–2.90 Å
O ×4 at 0.1060 0.2746 0.4692; neighbours 1 N at 1.24 Å, 3 K at 2.88–2.98 Å
Volume 99.3 Å³ per formula unit, formation energy -0.256 eV/atom

---

### MoH4O5
Space group Cmc2_1 (No. 36), 40 atoms in the conventional cell
Cell: a = 4.062 Å, b = 11.564 Å, c = 8.056 Å
Mo ×4 at 0.0000 0.0144 0.3240; neighbours 6 O at 1.70–2.37 Å
H ×8 at 0.3124 0.1975 0.9733; neighbours 1 O at 0.97 Å
H ×4 at 0.5000 0.0812 0.1875; neighbours 1 O at 1.00 Å
H ×4 at 0.5000 0.2979 0.2141; neighbours 1 O at 0.98 Å
O ×4 at 0.5000 0.4737 0.0352; neighbours 2 Mo at 1.71–2.37 Å
O ×4 at 0.5000 0.1947 0.0478; neighbours 2 H at 0.97 Å
O ×4 at 0.5000 0.0162 0.2688; neighbours 1 H at 1.00 Å, 2 Mo at 2.08 Å
O ×4 at 0.0000 0.1526 0.2517; neighbours 1 Mo at 1.70 Å
O ×4 at 0.5000 0.3465 0.3140; neighbours 1 H at 0.98 Å, 1 Mo at 1.94 Å
Volume 94.6 Å³ per formula unit, formation energy -1.360 eV/atom

---

### MgCo2FeO6
Space group Cm (No. 8), 20 atoms in the conventional cell
Cell: a = 14.797 Å, b = 2.817 Å, c = 5.155 Å, β = 106.77 °
Mg ×2 at 0.3990 0.0000 0.5005; neighbours 6 O at 2.05–2.15 Å
Fe ×2 at 0.1668 0.5000 0.9845; neighbours 6 O at 1.88–2.20 Å
Co ×2 at 0.0033 0.0000 0.0029; neighbours 6 O at 1.88–1.92 Å
Co ×2 at 0.3393 0.0000 0.9847; neighbours 6 O at 1.87–1.93 Å
O ×2 at 0.0279 0.5000 0.7859; neighbours 2 Co at 1.90 Å, 1 Fe at 2.01 Å, 1 Mg at 2.05 Å
O ×2 at 0.2084 0.0000 0.8051; neighbours 2 Fe at 1.88 Å, 1 Co at 1.89 Å
O ×2 at 0.3750 0.5000 0.7781; neighbours 3 Co at 1.92 Å, 2 Mg at 2.11 Å
O ×2 at 0.1336 0.0000 0.1849; neighbours 1 Co at 1.88 Å, 2 Fe at 1.89 Å
O ×2 at 0.3175 0.5000 0.2117; neighbours 2 Co at 1.92 Å, 2 Mg at 2.15 Å, 1 Fe at 2.20 Å
O ×2 at 0.4654 0.0000 0.1940; neighbours 3 Co at 1.87–1.89 Å, 1 Mg at 2.09 Å
Volume 102.9 Å³ per formula unit, formation energy -1.555 eV/atom